## Relaxed crystal structure (calculated, machine-learned potential, ±0.03 eV/atom)

### Na2Y3Ta5P12O48
Space group P1 (No. 1), 210 atoms in the conventional cell
Cell: a = 8.704 Å, b = 15.048 Å, c = 22.852 Å, α = 90.05 °, β = 90.01 °, γ = 90.04 °
Na: neighbours 5 to 7 O at 2.22–2.91 Å
Y: neighbours 6 to 7 O at 2.14–2.79 Å
Ta: neighbours 6 O at 1.89–2.07 Å
P: neighbours 4 O at 1.47–1.61 Å
O: neighbours 1 P at 1.47–1.61 Å, 0 to 2 Y at 2.14–2.79 Å, 0 to 1 Ta at 1.89–2.07 Å, 0 to 1 Na at 2.22–2.91 Å
Volume 997.8 Å³ per formula unit, formation energy −2.896 eV/atom